Relaxed crystal structures (calculated, from a machine-learned potential, ±1.2 kcal/mol per atom)

MgSi
Space group P2_1/m (No. 11), 12 atoms in the conventional cell
Cell: a = 5.180 Å, b = 3.608 Å, c = 12.177 Å, β = 98.07 °
Mg ×2 at 0.2459 0.7500 0.5566
Mg ×2 at 0.0724 0.7500 0.8891
Mg ×2 at 0.4617 0.7500 0.2221
Si ×2 at 0.2353 0.2500 0.3745
Si ×2 at 0.6034 0.7500 0.9605
Si ×2 at 0.0209 0.2500 0.7087
Volume 37.6 Å³ per formula unit, formation energy -2 kcal/mol

Mg5Si6
Space group P1 (No. 1), 22 atoms in the conventional cell
Cell: a = 4.432 Å, b = 6.114 Å, c = 16.464 Å, α = 88.33 °, β = 83.02 °, γ = 70.00 °
Mg ×1 at 0.0322 0.6732 0.0443
Mg ×1 at 0.0171 0.3263 0.3495
Mg ×1 at 0.4633 0.2122 0.6926
Mg ×1 at 0.3863 0.7623 0.3600
Mg ×1 at 0.8158 0.9468 0.2391
Mg ×1 at 0.2514 0.3846 0.8677
Mg ×1 at 0.2250 0.6892 0.5527
Mg ×1 at 0.9648 0.2453 0.5393
Mg ×1 at 0.7162 0.2682 0.0846
Mg ×1 at 0.5819 0.7860 0.8185
Si ×1 at 0.4122 0.9717 0.9785
Si ×1 at 0.6439 0.5278 0.9531
Si ×1 at 0.7699 0.9722 0.4182
Si ×1 at 0.5850 0.9453 0.5635
Si ×1 at 0.8927 0.0675 0.9248
Si ×1 at 0.3344 0.9962 0.1234
Si ×1 at 0.4743 0.6362 0.1997
Si ×1 at 0.7398 0.6026 0.6541
Si ×1 at 0.1768 0.6605 0.7269
Si ×1 at 0.4387 0.3714 0.4376
Si ×1 at 0.0954 0.3985 0.1896
Si ×1 at 0.9793 0.0596 0.7789
Volume 208.1 Å³ per formula unit, formation energy 25 kcal/mol

MgSi2
Space group Imma (No. 74), 12 atoms in the conventional cell
Cell: a = 4.002 Å, b = 6.337 Å, c = 7.929 Å
Mg ×4 at 0.0000 0.2500 0.5789
Si ×8 at 0.0000 0.0587 0.1485
Volume 50.3 Å³ per formula unit, formation energy 11 kcal/mol

Mg9Si5
Space group P1 (No. 1), 28 atoms in the conventional cell
Cell: a = 7.037 Å, b = 7.177 Å, c = 12.859 Å, α = 77.07 °, β = 80.86 °, γ = 61.07 °
Mg ×1 at 0.2123 0.8264 0.3406
Mg ×1 at 0.8553 0.1910 0.5116
Mg ×1 at 0.9838 0.5446 0.3466
Mg ×1 at 0.3623 0.4312 0.5236
Mg ×1 at 0.6986 0.0753 0.3436
Mg ×1 at 0.5815 0.7188 0.4907
Mg ×1 at 0.4708 0.1840 0.8212
Mg ×1 at 0.2764 0.9312 0.0218
Mg ×1 at 0.9840 0.4260 0.8857
Mg ×1 at 0.9930 0.6706 0.0289
Mg ×1 at 0.4325 0.6005 0.8756
Mg ×1 at 0.7601 0.1615 0.0035
Mg ×1 at 0.9912 0.3716 0.6562
Mg ×1 at 0.5890 0.8642 0.1842
Mg ×1 at 0.1708 0.8039 0.6580
Mg ×1 at 0.9712 0.2736 0.1791
Mg ×1 at 0.6223 0.8601 0.6751
Mg ×1 at 0.3877 0.4653 0.1800
Si ×1 at 0.1018 0.0323 0.8328
Si ×1 at 0.2714 0.1147 0.5183
Si ×1 at 0.9401 0.7716 0.5073
Si ×1 at 0.9820 0.8749 0.1784
Si ×1 at 0.8733 0.8560 0.8291
Si ×1 at 0.2980 0.1540 0.3219
Si ×1 at 0.3331 0.2729 0.0223
Si ×1 at 0.6628 0.5701 0.0401
Si ×1 at 0.6258 0.4856 0.3430
Si ×1 at 0.5685 0.4681 0.6811
Volume 276.5 Å³ per formula unit, formation energy -20 kcal/mol

Mg6Si5
Space group Pm (No. 6), 22 atoms in the conventional cell
Cell: a = 6.787 Å, b = 4.005 Å, c = 15.267 Å, β = 93.66 °
Mg ×1 at 0.6670 0.0000 0.0332
Mg ×1 at 0.2947 0.5000 0.4931
Mg ×1 at 0.4614 0.0000 0.3516
Mg ×1 at 0.1652 0.0000 0.6352
Mg ×1 at 0.5568 0.0000 0.7992
Mg ×1 at 0.4384 0.5000 0.1676
Mg ×1 at 0.9703 0.0000 0.4290
Mg ×1 at 0.6262 0.0000 0.5759
Mg ×1 at 0.4188 0.5000 0.9406
Mg ×1 at 0.9375 0.5000 0.1221
Mg ×1 at 0.1786 0.0000 0.0331
Mg ×1 at 0.8955 0.5000 0.9119
Si ×1 at 0.9262 0.5000 0.5617
Si ×1 at 0.6674 0.5000 0.4481
Si ×1 at 0.7478 0.0000 0.2151
Si ×1 at 0.2279 0.5000 0.7845
Si ×1 at 0.4442 0.5000 0.6663
Si ×1 at 0.1569 0.5000 0.3169
Si ×1 at 0.1446 0.0000 0.2164
Si ×1 at 0.7970 0.5000 0.7085
Si ×1 at 0.9804 0.0000 0.7867
Si ×1 at 0.7936 0.5000 0.3068
Volume 207.1 Å³ per formula unit, formation energy 23 kcal/mol

Mg2Si3
Space group C2/m (No. 12), 40 atoms in the conventional cell
Cell: a = 11.489 Å, b = 3.565 Å, c = 17.491 Å, β = 94.13 °
Mg ×4 at 0.0383 0.0000 0.7993
Mg ×4 at 0.1597 0.5000 0.9473
Mg ×4 at 0.1557 0.5000 0.2967
Mg ×4 at 0.3133 0.5000 0.4445
Si ×4 at 0.4213 0.5000 0.9515
Si ×4 at 0.3729 0.0000 0.8592
Si ×4 at 0.3515 0.0000 0.3214
Si ×4 at 0.0696 0.5000 0.4502
Si ×4 at 0.0046 0.0000 0.3594
Si ×4 at 0.2325 0.5000 0.8077
Volume 89.3 Å³ per formula unit, formation energy 15 kcal/mol